## Relaxed crystal structure (computed, from a machine-learned potential, ±3 kJ/mol per atom)

### LiMg14TiO16
Space group Pmmm (No. 47), 32 atoms in the conventional cell
Cell: a = 4.182 Å, b = 8.387 Å, c = 8.394 Å
Li ×1 at 0.0000 0.0000 0.0000; neighbours 6 O at 2.09–2.23 Å
Mg ×1 at 0.0000 0.5000 0.5000; neighbours 6 O at 2.08–2.10 Å
Mg ×1 at 0.0000 0.0000 0.5000; neighbours 6 O at 2.05–2.12 Å
Mg ×2 at 0.5000 0.2381 0.0000; neighbours 6 O at 2.00–2.20 Å
Mg ×2 at 0.5000 0.2477 0.5000; neighbours 6 O at 2.08–2.12 Å
Mg ×2 at 0.5000 0.5000 0.7468; neighbours 6 O at 2.07–2.13 Å
Mg ×2 at 0.5000 0.0000 0.7551; neighbours 6 O at 2.06–2.14 Å
Mg ×4 at 0.0000 0.2430 0.7485; neighbours 6 O at 2.04–2.16 Å
Ti ×1 at 0.0000 0.5000 0.0000; neighbours 6 O at 1.97–2.10 Å
O ×2 at 0.0000 0.5000 0.7503; neighbours 5 Mg at 2.09–2.16 Å, 1 Ti at 2.10 Å
O ×2 at 0.0000 0.0000 0.7444; neighbours 5 Mg at 2.04–2.09 Å, 1 Li at 2.15 Å
O ×4 at 0.5000 0.2514 0.7513; neighbours 6 Mg at 2.09–2.11 Å
O ×1 at 0.5000 0.5000 0.0000; neighbours 2 Ti at 2.09 Å, 4 Mg at 2.13–2.20 Å
O ×1 at 0.5000 0.0000 0.0000; neighbours 4 Mg at 2.00–2.06 Å, 2 Li at 2.09 Å
O ×1 at 0.5000 0.5000 0.5000; neighbours 6 Mg at 2.07–2.12 Å
O ×1 at 0.5000 0.0000 0.5000; neighbours 6 Mg at 2.08–2.14 Å
O ×2 at 0.0000 0.2656 0.0000; neighbours 1 Ti at 1.97 Å, 4 Mg at 2.10–2.12 Å, 1 Li at 2.23 Å
O ×2 at 0.0000 0.2525 0.5000; neighbours 6 Mg at 2.08–2.12 Å
Volume 294.4 Å³ per formula unit, formation energy -9513 kJ/mol

---

## Relaxed crystal structures (±0.03 eV/atom)

### Li3Mg3Ti6O16
Space group P2_1 (No. 4), 56 atoms in the conventional cell
Cell: a = 8.364 Å, b = 8.360 Å, c = 8.378 Å, β = 90.27 °
Li ×2 at 0.6260 0.3775 0.6269
Li ×2 at 0.2486 0.4985 0.4990
Li ×2 at 0.1238 0.6229 0.8761
Mg ×2 at 0.7483 0.4984 0.0053
Mg ×2 at 0.5020 0.7529 0.7510
Mg ×2 at 0.0020 0.2491 0.7440
Ti ×2 at 0.6350 0.1341 0.8740
Ti ×2 at 0.6349 0.8813 0.1374
Ti ×2 at 0.6144 0.6263 0.3831
Ti ×2 at 0.1311 0.8662 0.6198
Ti ×2 at 0.1209 0.1261 0.3672
Ti ×2 at 0.1204 0.3702 0.1290
O ×2 at 0.6413 0.3908 0.3728
O ×2 at 0.6384 0.8883 0.8875
O ×2 at 0.6391 0.6295 0.6070
O ×2 at 0.6245 0.8587 0.3565
O ×2 at 0.6191 0.1070 0.1104
O ×2 at 0.6089 0.3563 0.8804
O ×2 at 0.6139 0.6379 0.1387
O ×2 at 0.6056 0.1226 0.6428
O ×2 at 0.1452 0.6194 0.1250
O ×2 at 0.1398 0.1112 0.6123
O ×2 at 0.1428 0.3734 0.8860
O ×2 at 0.1266 0.1272 0.1425
O ×2 at 0.1259 0.8928 0.3903
O ×2 at 0.1095 0.6439 0.6220
O ×2 at 0.1080 0.3616 0.3711
O ×2 at 0.1090 0.8759 0.8558
Volume 292.9 Å³ per formula unit, formation energy -3.123 eV/atom

---

### Li3MgV8O16
Space group Cm (No. 8), 56 atoms in the conventional cell
Cell: a = 10.079 Å, b = 5.885 Å, c = 10.115 Å, β = 108.29 °
Li ×2 at 0.4997 0.5000 0.0010
Li ×2 at 0.1262 0.5000 0.8782
Li ×2 at 0.6251 0.5000 0.3716
Mg ×2 at 0.3156 0.5000 0.4387
V ×4 at 0.8114 0.7474 0.6954
V ×2 at 0.8118 0.5000 0.9381
V ×2 at 0.0008 0.5000 0.5030
V ×2 at 0.5649 0.5000 0.6939
V ×4 at 0.8107 0.2410 0.1872
V ×2 at 0.0667 0.5000 0.1856
O ×2 at 0.9227 0.5000 0.8211
O ×4 at 0.1919 0.2252 0.8143
O ×2 at 0.6965 0.5000 0.5838
O ×2 at 0.4279 0.5000 0.7964
O ×4 at 0.9355 0.2379 0.5713
O ×2 at 0.1971 0.5000 0.5697
O ×4 at 0.1953 0.7341 0.2974
O ×2 at 0.4224 0.5000 0.2958
O ×2 at 0.2014 0.5000 0.0752
O ×4 at 0.9309 0.7236 0.0730
O ×2 at 0.9317 0.5000 0.3038
O ×2 at 0.7090 0.5000 0.0684
Volume 284.9 Å³ per formula unit, formation energy -2.559 eV/atom